Crystal structures (calculated, machine-learned potential, ±5 kJ/mol per atom)

### MgH12C3SO7
Space group P2_1/c (No. 14), 96 atoms in the conventional cell
Cell: a = 7.835 Å, b = 9.361 Å, c = 12.388 Å, β = 107.26 °
Mg ×4 at 0.4934 0.7043 0.3613
H ×4 at 0.2072 0.5623 0.3114
H ×4 at 0.4408 0.9709 0.3025
H ×4 at 0.7828 0.6757 0.5183
H ×4 at 0.9879 0.6837 0.1594
H ×4 at 0.1702 0.6017 0.1240
H ×4 at 0.1740 0.7873 0.1521
H ×4 at 0.0343 0.7006 0.4552
H ×4 at 0.8839 0.7337 0.3193
H ×4 at 0.8940 0.5609 0.3803
H ×4 at 0.2981 0.0801 0.4206
H ×4 at 0.2821 0.9077 0.4757
H ×4 at 0.1577 0.9473 0.3340
C ×4 at 0.1321 0.6837 0.1750
C ×4 at 0.9030 0.6755 0.3977
C ×4 at 0.2826 0.9670 0.4006
S ×4 at 0.4477 0.3583 0.3670
O ×4 at 0.2574 0.3849 0.3557
O ×4 at 0.4641 0.2423 0.2909
O ×4 at 0.5434 0.3193 0.4837
O ×4 at 0.5284 0.4893 0.3358
O ×4 at 0.2206 0.6622 0.2923
O ×4 at 0.4314 0.9166 0.3674
O ×4 at 0.7652 0.7200 0.4444
Volume 216.9 Å³ per formula unit, formation energy -2243 kJ/mol

---

### Dy3TmMn8
Space group R3m (No. 160), 36 atoms in the conventional cell
Cell: a = 5.368 Å, c = 26.282 Å
Dy ×3 at 0.3333 0.6667 0.0418
Dy ×3 at 0.6667 0.3333 0.3333
Dy ×3 at 0.3333 0.6667 0.1669
Tm ×3 at 0.6667 0.3333 0.2085
Mn ×9 at 0.6664 0.8332 0.2704
Mn ×9 at 0.3342 0.1671 0.1048
Mn ×3 at 0.0000 0.0000 0.1877
Mn ×3 at 0.6667 0.3333 0.0209
Volume 218.6 Å³ per formula unit, formation energy -31 kJ/mol

---

### CoAl3
Space group C2/m (No. 12), 32 atoms in the conventional cell
Cell: a = 16.935 Å, b = 4.067 Å, c = 7.455 Å, β = 115.89 °
Al ×4 at 0.7569 0.5000 0.9034
Al ×4 at 0.5865 0.5000 0.2732
Al ×4 at 0.7007 0.0000 0.3980
Al ×2 at 0.5000 0.5000 0.5000
Al ×4 at 0.9093 0.0000 0.1013
Al ×4 at 0.8713 0.5000 0.3409
Al ×2 at 0.5000 0.0000 0.0000
Co ×4 at 0.5107 0.0000 0.3209
Co ×4 at 0.7167 0.5000 0.2222
Volume 57.7 Å³ per formula unit, formation energy -152 kJ/mol

---

### WF4
Space group P2_1/c (No. 14), 10 atoms in the conventional cell
Cell: a = 5.280 Å, b = 5.042 Å, c = 5.770 Å, β = 120.73 °
W ×2 at 0.0000 0.0000 0.5000
F ×4 at 0.8914 0.1900 0.1441
F ×4 at 0.3696 0.1593 0.6226
Volume 66.0 Å³ per formula unit, formation energy -1111 kJ/mol

---

### LiSr2Rh
Space group Fm-3m (No. 225), 16 atoms in the conventional cell
Cell: a = 7.516 Å
Sr ×8 at 0.2500 0.7500 0.7500
Li ×4 at 0.5000 0.5000 0.5000
Rh ×4 at 0.5000 0.5000 0.0000
Volume 106.1 Å³ per formula unit, formation energy -3 kJ/mol

---

### EuP3O9
Space group C222_1 (No. 20), 52 atoms in the conventional cell
Cell: a = 8.441 Å, b = 11.028 Å, c = 7.194 Å
Eu ×4 at 0.6234 0.0000 0.0000
P ×8 at 0.5119 0.6755 0.4552
P ×4 at 0.2489 0.0000 0.0000
O ×8 at 0.3479 0.0215 0.1698
O ×4 at 0.5000 0.6234 0.2500
O ×8 at 0.5181 0.8070 0.0395
O ×8 at 0.8627 0.8905 0.4525
O ×8 at 0.8413 0.8728 0.0388
Volume 167.4 Å³ per formula unit, formation energy -3468 kJ/mol

---

### Li3Co3TeO8
Space group C2/m (No. 12), 30 atoms in the conventional cell
Cell: a = 10.244 Å, b = 6.024 Å, c = 5.946 Å, β = 124.57 °
Li ×4 at 0.7500 0.2500 0.5000
Li ×2 at 0.5000 0.5000 0.0000
Co ×4 at 0.7500 0.7500 0.0000
Co ×2 at 0.0000 0.5000 0.5000
Te ×2 at 0.5000 0.5000 0.5000
O ×4 at 0.7754 0.5000 0.2590
O ×8 at 0.9978 0.7729 0.7246
O ×4 at 0.2736 0.5000 0.2696
Volume 151.1 Å³ per formula unit, formation energy -2307 kJ/mol

---

### MgLa2RhO6
Space group P2_1/c (No. 14), 20 atoms in the conventional cell
Cell: a = 5.555 Å, b = 5.597 Å, c = 9.566 Å, β = 125.35 °
La ×4 at 0.7392 0.9585 0.2491
Mg ×2 at 0.5000 0.0000 0.5000
Rh ×2 at 0.0000 0.5000 0.5000
O ×4 at 0.8327 0.5148 0.2541
O ×4 at 0.6687 0.7886 0.9560
O ×4 at 0.7530 0.2178 0.4590
Volume 121.3 Å³ per formula unit, formation energy -2710 kJ/mol


Crystal structures (±6 kJ/mol per atom)

ZnH10C4N4O6
Space group C2/c (No. 15), 400 atoms in the conventional cell
Cell: a = 16.828 Å, b = 16.491 Å, c = 15.148 Å, β = 122.45 °
Zn ×8; neighbours 6 O at 2.07–2.12 Å
Zn ×8; neighbours 6 O at 2.08–2.14 Å
H ×8; neighbours 1 N at 1.01 Å
H ×8; neighbours 1 N at 1.01 Å
H ×8; neighbours 1 N at 1.01 Å
H ×8; neighbours 1 N at 1.01 Å
H ×8; neighbours 1 N at 1.01 Å
H ×8; neighbours 1 N at 1.01 Å
H ×8; neighbours 1 N at 1.01 Å
H ×8; neighbours 1 N at 1.01 Å
H ×8; neighbours 1 C at 1.10 Å
H ×8; neighbours 1 C at 1.09 Å
H ×8; neighbours 1 N at 1.01 Å
H ×8; neighbours 1 N at 1.02 Å
H ×8; neighbours 1 N at 1.01 Å
H ×8; neighbours 1 N at 1.01 Å
H ×8; neighbours 1 N at 1.01 Å
H ×8; neighbours 1 N at 1.02 Å
H ×8; neighbours 1 N at 1.01 Å
H ×8; neighbours 1 N at 1.01 Å
H ×8; neighbours 1 C at 1.09 Å
H ×8; neighbours 1 C at 1.10 Å
C ×8; neighbours 1 O at 1.26 Å, 2 N at 1.34 Å
C ×8; neighbours 1 O at 1.26 Å, 2 N at 1.34 Å
C ×8; neighbours 1 H at 1.09 Å, 2 O at 1.26 Å
C ×8; neighbours 1 H at 1.10 Å, 2 O at 1.26 Å
C ×8; neighbours 1 O at 1.26 Å, 2 N at 1.34 Å
C ×8; neighbours 1 O at 1.26 Å, 2 N at 1.34 Å
C ×8; neighbours 1 H at 1.10 Å, 2 O at 1.25 Å
C ×8; neighbours 1 H at 1.09 Å, 2 O at 1.26 Å
N ×8; neighbours 2 H at 1.01 Å, 1 C at 1.34 Å
N ×8; neighbours 2 H at 1.01 Å, 1 C at 1.34 Å
N ×8; neighbours 2 H at 1.01 Å, 1 C at 1.34 Å
N ×8; neighbours 2 H at 1.01 Å, 1 C at 1.34 Å
N ×8; neighbours 2 H at 1.01 Å, 1 C at 1.34 Å
N ×8; neighbours 2 H at 1.01 Å, 1 C at 1.34 Å
N ×8; neighbours 2 H at 1.01 Å, 1 C at 1.34 Å
N ×8; neighbours 2 H at 1.01 Å, 1 C at 1.34 Å
O ×8; neighbours 1 C at 1.26 Å, 1 Zn at 2.10 Å
O ×8; neighbours 1 C at 1.26 Å, 1 Zn at 2.11 Å
O ×8; neighbours 1 C at 1.25 Å, 1 Zn at 2.07 Å
O ×8; neighbours 1 C at 1.26 Å, 1 Zn at 2.12 Å
O ×8; neighbours 1 C at 1.26 Å, 1 Zn at 2.11 Å
O ×8; neighbours 1 C at 1.26 Å, 1 Zn at 2.09 Å
O ×8; neighbours 1 C at 1.26 Å, 1 Zn at 2.10 Å
O ×8; neighbours 1 C at 1.26 Å, 1 Zn at 2.10 Å
O ×8; neighbours 1 C at 1.26 Å, 1 Zn at 2.14 Å
O ×8; neighbours 1 C at 1.26 Å, 1 Zn at 2.08 Å
O ×8; neighbours 1 C at 1.26 Å, 1 Zn at 2.08 Å
O ×8; neighbours 1 C at 1.26 Å, 1 Zn at 2.11 Å
Volume 221.7 Å³ per formula unit, formation energy -1841 kJ/mol

---

ZnH8C4N3O6
Space group Pna2_1 (No. 33), 88 atoms in the conventional cell
Cell: a = 8.052 Å, b = 8.757 Å, c = 11.658 Å
Zn ×4; neighbours 6 O at 2.06–2.12 Å
H ×4; neighbours 1 N at 1.01 Å
H ×4; neighbours 1 N at 1.03 Å
H ×4; neighbours 1 C at 1.09 Å
H ×4; neighbours 1 C at 1.10 Å
H ×4; neighbours 1 C at 1.10 Å
H ×4; neighbours 1 N at 1.02 Å
H ×4; neighbours 1 N at 1.03 Å
H ×4; neighbours 1 N at 1.03 Å
C ×4; neighbours 1 H at 1.09 Å, 2 O at 1.26 Å
C ×4; neighbours 3 N at 1.32–1.37 Å
C ×4; neighbours 1 H at 1.10 Å, 2 O at 1.25 Å
C ×4; neighbours 1 H at 1.10 Å, 2 O at 1.25 Å
N ×4; neighbours 1 H at 1.03 Å, 1 C at 1.37 Å
N ×4; neighbours 2 H at 1.01 Å, 1 C at 1.32 Å
N ×4; neighbours 2 H at 1.03 Å, 1 C at 1.32 Å
O ×4; neighbours 1 C at 1.26 Å, 1 Zn at 2.11 Å
O ×4; neighbours 1 C at 1.26 Å, 1 Zn at 2.11 Å
O ×4; neighbours 1 C at 1.25 Å, 1 Zn at 2.08 Å
O ×4; neighbours 1 C at 1.25 Å, 1 Zn at 2.06 Å
O ×4; neighbours 1 C at 1.26 Å, 1 Zn at 2.12 Å
O ×4; neighbours 1 C at 1.26 Å, 1 Zn at 2.12 Å
Volume 205.5 Å³ per formula unit, formation energy -1446 kJ/mol

---

ZnH24C6N14O12
Space group C2/c (No. 15), 228 atoms in the conventional cell
Cell: a = 16.871 Å, b = 18.066 Å, c = 7.283 Å, β = 109.41 °
Zn ×4; neighbours 6 O at 2.07–2.13 Å
H ×8; neighbours 1 N at 1.01 Å
H ×8; neighbours 1 N at 1.01 Å
H ×8; neighbours 1 N at 1.01 Å
H ×8; neighbours 1 N at 1.01 Å
H ×8; neighbours 1 N at 1.01 Å
H ×8; neighbours 1 N at 1.01 Å
H ×8; neighbours 1 N at 1.01 Å
H ×8; neighbours 1 N at 1.01 Å
H ×8; neighbours 1 N at 1.01 Å
H ×8; neighbours 1 N at 1.01 Å
H ×8; neighbours 1 N at 1.01 Å
H ×8; neighbours 1 N at 1.01 Å
C ×8; neighbours 1 O at 1.27 Å, 2 N at 1.33 Å
C ×8; neighbours 1 O at 1.26 Å, 2 N at 1.33–1.36 Å
C ×8; neighbours 1 O at 1.26 Å, 2 N at 1.34 Å
N ×8; neighbours 2 H at 1.01 Å, 1 C at 1.34 Å
N ×8; neighbours 2 H at 1.01 Å, 1 C at 1.33 Å
N ×8; neighbours 2 H at 1.01 Å, 1 C at 1.33 Å
N ×8; neighbours 2 H at 1.01 Å, 1 C at 1.36 Å
N ×8; neighbours 2 H at 1.01 Å, 1 C at 1.34 Å
N ×8; neighbours 2 H at 1.01 Å, 1 C at 1.34 Å
N ×8; neighbours 3 O at 1.25 Å
O ×8; neighbours 1 C at 1.27 Å, 1 Zn at 2.13 Å
O ×8; neighbours 1 C at 1.26 Å, 1 Zn at 2.07 Å
O ×8; neighbours 1 C at 1.26 Å, 1 Zn at 2.09 Å
O ×8; neighbours 1 N at 1.25 Å
O ×8; neighbours 1 N at 1.25 Å
O ×8; neighbours 1 N at 1.26 Å
Volume 523.4 Å³ per formula unit, formation energy -2999 kJ/mol

---

C3H15N6PS
Space group P6_3 (No. 173), 52 atoms in the conventional cell
Cell: a = 9.075 Å, c = 7.076 Å
P ×2; neighbours 3 N at 1.66 Å, 1 S at 1.96 Å
H ×6; neighbours 1 C at 1.09 Å
H ×6; neighbours 1 C at 1.09 Å
H ×6; neighbours 1 C at 1.10 Å
H ×6; neighbours 1 N at 1.02 Å
H ×6; neighbours 1 N at 1.02 Å
C ×6; neighbours 3 H at 1.09 Å, 1 N at 1.46 Å
S ×2; neighbours 1 P at 1.96 Å
N ×6; neighbours 2 H at 1.02 Å, 1 N at 1.42 Å
N ×6; neighbours 1 N at 1.42 Å, 1 C at 1.46 Å, 1 P at 1.66 Å
Volume 252.3 Å³ per formula unit, formation energy -148 kJ/mol

---

PuH54Si6C18N3
Space group P31c (No. 159), 164 atoms in the conventional cell
Cell: a = 16.322 Å, c = 8.120 Å
Pu ×2; neighbours 3 N at 2.29 Å, 3 C at 2.97 Å
Si ×6; neighbours 1 N at 1.72 Å, 3 C at 1.87 Å
Si ×6; neighbours 1 N at 1.71 Å, 3 C at 1.87–1.90 Å
H ×6; neighbours 1 C at 1.09 Å
H ×6; neighbours 1 C at 1.09 Å
H ×6; neighbours 1 C at 1.09 Å
H ×6; neighbours 1 C at 1.09 Å
H ×6; neighbours 1 C at 1.09 Å
H ×6; neighbours 1 C at 1.09 Å
H ×6; neighbours 1 C at 1.09 Å
H ×6; neighbours 1 C at 1.09 Å
H ×6; neighbours 1 C at 1.09 Å
H ×6; neighbours 1 C at 1.09 Å
H ×6; neighbours 1 C at 1.09 Å
H ×6; neighbours 1 C at 1.09 Å
H ×6; neighbours 1 C at 1.09 Å
H ×6; neighbours 1 C at 1.09 Å
H ×6; neighbours 1 C at 1.10 Å
H ×6; neighbours 1 C at 1.09 Å
H ×6; neighbours 1 C at 1.09 Å
H ×6; neighbours 1 C at 1.10 Å
C ×6; neighbours 3 H at 1.09 Å, 1 Si at 1.88 Å
C ×6; neighbours 3 H at 1.09 Å, 1 Si at 1.87 Å
C ×6; neighbours 3 H at 1.09 Å, 1 Si at 1.87 Å
C ×6; neighbours 3 H at 1.09 Å, 1 Si at 1.87 Å
C ×6; neighbours 3 H at 1.09 Å, 1 Si at 1.87 Å
C ×6; neighbours 3 H at 1.09 Å, 1 Si at 1.90 Å, 1 Pu at 2.97 Å
N ×6; neighbours 2 Si at 1.71 Å, 1 Pu at 2.29 Å
Volume 936.7 Å³ per formula unit, formation energy -2239 kJ/mol

---

C3H8N2S
Space group Pbca (No. 61), 112 atoms in the conventional cell
Cell: a = 6.021 Å, b = 11.537 Å, c = 14.488 Å
H ×8; neighbours 1 C at 1.09 Å
H ×8; neighbours 1 C at 1.09 Å
H ×8; neighbours 1 N at 1.02 Å
H ×8; neighbours 1 C at 1.09 Å
H ×8; neighbours 1 C at 1.09 Å
H ×8; neighbours 1 C at 1.08 Å
H ×8; neighbours 1 N at 1.01 Å
H ×8; neighbours 1 C at 1.09 Å
C ×8; neighbours 2 N at 1.34 Å, 1 S at 1.71 Å
C ×8; neighbours 3 H at 1.08 Å, 1 N at 1.46 Å
C ×8; neighbours 3 H at 1.09 Å, 1 N at 1.46 Å
S ×8; neighbours 1 C at 1.71 Å
N ×8; neighbours 3 C at 1.34–1.46 Å
N ×8; neighbours 2 H at 1.01 Å, 1 C at 1.34 Å
Volume 125.8 Å³ per formula unit, formation energy -186 kJ/mol

---

C3H10NS3
Space group P2/c (No. 13), 68 atoms in the conventional cell
Cell: a = 10.125 Å, b = 5.631 Å, c = 13.169 Å, β = 98.69 °
H ×4; neighbours 1 C at 1.09 Å
H ×4; neighbours 1 C at 1.09 Å
H ×4; neighbours 1 C at 1.09 Å
H ×4; neighbours 1 C at 1.09 Å
H ×4; neighbours 1 C at 1.09 Å
H ×4; neighbours 1 C at 1.09 Å
H ×4; neighbours 1 C at 1.09 Å
H ×4; neighbours 1 C at 1.09 Å
H ×4; neighbours 1 C at 1.09 Å
H ×4; neighbours 1 N at 1.05 Å
C ×4; neighbours 3 H at 1.09 Å, 1 N at 1.48 Å
C ×4; neighbours 3 H at 1.09 Å, 1 N at 1.48 Å
C ×4; neighbours 3 H at 1.09 Å, 1 N at 1.48 Å
S ×4; neighbours 1 S at 2.05 Å
S ×4; neighbours 2 S at 2.04–2.09 Å
S ×4; neighbours 2 S at 2.04 Å
N ×4; neighbours 1 H at 1.05 Å, 3 C at 1.48 Å
Volume 185.5 Å³ per formula unit, formation energy -254 kJ/mol

---

C4H10N2S
Space group P2_1/c (No. 14), 136 atoms in the conventional cell
Cell: a = 8.477 Å, b = 7.700 Å, c = 18.497 Å, β = 90.31 °
H ×4; neighbours 1 N at 1.01 Å
H ×4; neighbours 1 N at 1.02 Å
H ×4; neighbours 1 C at 1.09 Å
H ×4; neighbours 1 C at 1.09 Å
H ×4; neighbours 1 C at 1.09 Å
H ×4; neighbours 1 C at 1.09 Å
H ×4; neighbours 1 C at 1.09 Å
H ×4; neighbours 1 C at 1.09 Å
H ×4; neighbours 1 C at 1.09 Å
H ×4; neighbours 1 C at 1.09 Å
H ×4; neighbours 1 C at 1.09 Å
H ×4; neighbours 1 C at 1.08 Å
H ×4; neighbours 1 C at 1.09 Å
H ×4; neighbours 1 C at 1.09 Å
H ×4; neighbours 1 C at 1.09 Å
H ×4; neighbours 1 C at 1.09 Å
H ×4; neighbours 1 C at 1.09 Å
H ×4; neighbours 1 C at 1.09 Å
H ×4; neighbours 1 C at 1.09 Å
H ×4; neighbours 1 C at 1.09 Å
C ×4; neighbours 2 N at 1.34 Å, 1 S at 1.70 Å
C ×4; neighbours 3 H at 1.09 Å, 1 N at 1.46 Å
C ×4; neighbours 3 H at 1.09 Å, 1 N at 1.45 Å
C ×4; neighbours 3 H at 1.09 Å, 1 N at 1.45 Å
C ×4; neighbours 2 N at 1.34 Å, 1 S at 1.71 Å
C ×4; neighbours 3 H at 1.08 Å, 1 N at 1.45 Å
C ×4; neighbours 3 H at 1.09 Å, 1 N at 1.45 Å
C ×4; neighbours 3 H at 1.09 Å, 1 N at 1.45 Å
S ×4; neighbours 1 C at 1.70 Å
S ×4; neighbours 1 C at 1.71 Å
N ×4; neighbours 3 C at 1.34–1.46 Å
N ×4; neighbours 1 H at 1.01 Å, 2 C at 1.34–1.45 Å
N ×4; neighbours 3 C at 1.35–1.45 Å
N ×4; neighbours 1 H at 1.02 Å, 2 C at 1.34–1.45 Å
Volume 150.9 Å³ per formula unit, formation energy -201 kJ/mol


Polymorphs of C2H12F6N2Si (±4 kcal/mol)

1) C2/c, 208.4 Å³ per formula unit, energy above the lowest 1.1 kcal/mol
   Si: 6 F at 1.68–1.69 Å
   H: 0 to 1 N at 1.02 Å, 0 to 1 C at 1.08 Å
   C: 3 H at 1.08 Å, 1 N at 1.48 Å
   N: 3 H at 1.02 Å, 1 C at 1.48 Å
   F: 1 Si at 1.68–1.69 Å
2) Pnnm, 204.1 Å³ per formula unit, energy above the lowest 0.0 kcal/mol
   Si: 6 F at 1.69 Å
   H: 0 to 1 N at 1.02 Å, 0 to 1 C at 1.08 Å
   C: 3 H at 1.08 Å, 1 N at 1.48 Å
   N: 3 H at 1.02 Å, 1 C at 1.48 Å
   F: 1 Si at 1.69 Å